Median bond lengths in relaxed crystals (calculated)

bond,neighbours,"average length, median (Å)","average length, middle 80% (Å)",crystals,example
Rh–Se,6,2.49,2.47–2.53,18,NiRh2Se4

* * *

Mixtures of solids and their lowest-energy products at 0 K

Rh2Se3 + Fe: no products of lower energy found
AcCl3 + V: no products of lower energy found
AgCl + EuCl3: no products of lower energy found

* * *

Relaxed crystal structures (±0.05 eV/atom)

CrRh2Se4
Space group C2/m (No. 12), 14 atoms in the conventional cell
Cell: a = 12.681 Å, b = 3.637 Å, c = 6.453 Å, β = 119.29 °
Cr ×2 at 0.0000 0.0000 0.5000; neighbours 6 Se at 2.55–2.59 Å
Rh ×4 at 0.2414 0.5000 0.2277; neighbours 6 Se at 2.44–2.59 Å
Se ×4 at 0.1313 0.5000 0.4655; neighbours 3 Rh at 2.53–2.59 Å, 2 Cr at 2.55 Å
Se ×4 at 0.3713 0.5000 0.0413; neighbours 3 Rh at 2.44–2.47 Å, 1 Cr at 2.59 Å
Volume 129.8 Å³ per formula unit, formation energy -0.498 eV/atom

LiLu2W2Cl2O8
Space group P1 (No. 1), 15 atoms in the conventional cell
Cell: a = 6.246 Å, b = 6.319 Å, c = 6.714 Å, α = 72.01 °, β = 76.48 °, γ = 67.33 °
Li ×1 at 0.1093 0.7277 0.6445; neighbours 2 O at 1.97–2.06 Å, 2 Cl at 2.35–2.46 Å
Lu ×1 at 0.2262 0.2163 0.9177; neighbours 6 O at 2.20–2.53 Å, 2 Cl at 2.73–2.77 Å
Lu ×1 at 0.7690 0.7528 0.1181; neighbours 6 O at 2.21–2.39 Å, 2 Cl at 2.72–3.00 Å
W ×1 at 0.3766 0.3390 0.2875; neighbours 4 O at 1.75–1.79 Å
W ×1 at 0.6190 0.6330 0.7444; neighbours 4 O at 1.77–1.92 Å
Cl ×1 at 0.0459 0.9478 0.2779; neighbours 1 Li at 2.46 Å, 2 Lu at 2.77–3.00 Å
Cl ×1 at 0.9415 0.0541 0.7965; neighbours 1 Li at 2.35 Å, 2 Lu at 2.72 Å
O ×1 at 0.3148 0.2763 0.5636; neighbours 1 W at 1.75 Å, 1 Lu at 2.26 Å
O ×1 at 0.7095 0.6656 0.4694; neighbours 1 W at 1.77 Å, 1 Lu at 2.22 Å
O ×1 at 0.3891 0.5057 0.8047; neighbours 1 W at 1.81 Å, 1 Li at 2.06 Å, 1 Lu at 2.27 Å
O ×1 at 0.5685 0.5028 0.1982; neighbours 1 W at 1.76 Å, 1 Lu at 2.24 Å
O ×1 at 0.9131 0.5497 0.8412; neighbours 1 W at 1.92 Å, 1 Li at 1.97 Å, 2 Lu at 2.27–2.39 Å
O ×1 at 0.1080 0.4697 0.1779; neighbours 1 W at 1.78 Å, 2 Lu at 2.21–2.53 Å
O ×1 at 0.4977 0.0870 0.1766; neighbours 1 W at 1.79 Å, 2 Lu at 2.22–2.45 Å
O ×1 at 0.5057 0.8826 0.8800; neighbours 1 W at 1.88 Å, 2 Lu at 2.20–2.30 Å
Volume 230.6 Å³ per formula unit, formation energy -2.650 eV/atom

SnP2O6
Space group P1 (No. 1), 36 atoms in the conventional cell
Cell: a = 7.477 Å, b = 7.763 Å, c = 10.982 Å, α = 104.93 °, β = 99.65 °, γ = 109.81 °
Sn ×1 at 0.0449 0.2694 0.2610; neighbours 6 O at 2.18–2.87 Å
Sn ×1 at 0.4394 0.4357 0.5354; neighbours 4 O at 2.09–2.50 Å
Sn ×1 at 0.0079 0.5470 0.0311; neighbours 4 O at 2.18–2.49 Å
Sn ×1 at 0.0063 0.7967 0.7706; neighbours 5 O at 2.14–2.91 Å
P ×1 at 0.3793 0.5721 0.8328; neighbours 4 O at 1.48–1.59 Å
P ×1 at 0.2905 0.2701 0.9618; neighbours 4 O at 1.48–1.59 Å
P ×1 at 0.2877 0.9370 0.3034; neighbours 4 O at 1.48–1.59 Å
P ×1 at 0.2706 0.8242 0.5487; neighbours 4 O at 1.47–1.61 Å
P ×1 at 0.7067 0.1724 0.4538; neighbours 4 O at 1.48–1.60 Å
P ×1 at 0.6881 0.9199 0.6196; neighbours 4 O at 1.47–1.60 Å
P ×1 at 0.7130 0.8090 0.0796; neighbours 4 O at 1.48–1.59 Å
P ×1 at 0.6535 0.4983 0.1836; neighbours 4 O at 1.46–1.61 Å
O ×1 at 0.5177 0.5534 0.7510; neighbours 1 P at 1.50 Å, 1 Sn at 2.20 Å
O ×1 at 0.1726 0.3207 0.0502; neighbours 1 P at 1.48 Å, 2 Sn at 2.49–2.72 Å
O ×1 at 0.2791 0.3674 0.8511; neighbours 2 P at 1.59 Å
O ×1 at 0.1616 0.0349 0.2622; neighbours 1 P at 1.48 Å, 1 Sn at 2.27 Å
O ×1 at 0.2482 0.0614 0.8974; neighbours 1 P at 1.49 Å, 1 Sn at 2.14 Å
O ×1 at 0.6795 0.3210 0.5574; neighbours 1 P at 1.49 Å, 1 Sn at 2.26 Å
O ×1 at 0.5208 0.3730 0.0350; neighbours 2 P at 1.59–1.61 Å
O ×1 at 0.1356 0.8750 0.6225; neighbours 1 P at 1.49 Å, 1 Sn at 2.14 Å
O ×1 at 0.2769 0.9366 0.4460; neighbours 2 P at 1.58 Å
O ×1 at 0.2437 0.7396 0.2103; neighbours 1 P at 1.50 Å, 1 Sn at 2.18 Å
O ×1 at 0.4911 0.9393 0.6461; neighbours 2 P at 1.60 Å
O ×1 at 0.8527 0.4917 0.1771; neighbours 1 P at 1.52 Å, 2 Sn at 2.18–2.82 Å
O ×1 at 0.2238 0.6345 0.7845; neighbours 1 P at 1.48 Å, 1 Sn at 2.38 Å
O ×1 at 0.5153 0.0671 0.3296; neighbours 2 P at 1.59 Å
O ×1 at 0.8563 0.0351 0.7384; neighbours 1 P at 1.47 Å, 1 Sn at 2.53 Å
O ×1 at 0.7076 0.9945 0.4994; neighbours 2 P at 1.58 Å
O ×1 at 0.8844 0.2354 0.4074; neighbours 1 P at 1.48 Å, 1 Sn at 2.18 Å
O ×1 at 0.4981 0.7166 0.9785; neighbours 2 P at 1.59 Å
O ×1 at 0.2364 0.6196 0.4851; neighbours 1 P at 1.47 Å, 2 Sn at 2.50–2.87 Å
O ×1 at 0.7673 0.0214 0.1358; neighbours 1 P at 1.48 Å, 1 Sn at 2.21 Å
O ×1 at 0.6555 0.7092 0.5646; neighbours 1 P at 1.51 Å, 2 Sn at 2.09–2.91 Å
O ×1 at 0.6719 0.7139 0.1897; neighbours 2 P at 1.59–1.61 Å
O ×1 at 0.8503 0.7436 0.0156; neighbours 1 P at 1.49 Å, 1 Sn at 2.24 Å
O ×1 at 0.5658 0.4432 0.2837; neighbours 1 P at 1.46 Å
Volume 139.1 Å³ per formula unit, formation energy -2.200 eV/atom

Lu6Co30P19
Space group P-6 (No. 174), 55 atoms in the conventional cell
Cell: a = 14.605 Å, c = 3.538 Å
Lu ×3 at 0.4292 0.0588 0.0000; neighbours 6 P at 2.77–2.80 Å, 12 Co at 2.90–3.29 Å, 2 Lu at 3.54 Å
Lu ×3 at 0.2377 0.2754 0.5000; neighbours 6 P at 2.77 Å, 12 Co at 2.87–3.35 Å, 2 Lu at 3.54 Å
Co ×3 at 0.5582 0.3188 0.0000; neighbours 5 P at 2.25–2.37 Å, 6 Co at 2.58–2.67 Å, 2 Lu at 3.29 Å
Co ×3 at 0.1085 0.0151 0.5000; neighbours 5 P at 2.24–2.37 Å, 6 Co at 2.57–2.67 Å, 2 Lu at 3.29 Å
Co ×3 at 0.2595 0.1301 0.0000; neighbours 4 P at 2.21–2.29 Å, 5 Co at 2.53–2.67 Å, 3 Lu at 2.90–3.13 Å
Co ×3 at 0.4073 0.2038 0.5000; neighbours 4 P at 2.21–2.29 Å, 5 Co at 2.53–2.67 Å, 3 Lu at 2.90–3.13 Å
Co ×3 at 0.5593 0.9382 0.0000; neighbours 4 P at 2.21–2.29 Å, 5 Co at 2.52–2.70 Å, 3 Lu at 2.87–3.17 Å
Co ×3 at 0.1092 0.3923 0.5000; neighbours 4 P at 2.23–2.28 Å, 5 Co at 2.54–2.60 Å, 3 Lu at 2.91–3.11 Å
Co ×3 at 0.7504 0.8186 0.0000; neighbours 4 P at 2.20–2.29 Å, 5 Co at 2.53–2.65 Å, 3 Lu at 2.91–3.13 Å
Co ×3 at 0.9175 0.5149 0.5000; neighbours 4 P at 2.21–2.29 Å, 5 Co at 2.53–2.66 Å, 3 Lu at 2.90–3.13 Å
Co ×3 at 0.3606 0.8247 0.0000; neighbours 4 P at 2.14–2.25 Å, 7 Co at 2.52–2.67 Å, 1 Lu at 3.04 Å
Co ×3 at 0.3098 0.5322 0.5000; neighbours 5 P at 2.25–2.54 Å, 9 Co at 2.60–3.15 Å, 1 Lu at 3.35 Å
P ×3 at 0.1036 0.1197 0.0000; neighbours 6 Co at 2.20–2.37 Å, 2 Lu at 2.77 Å
P ×3 at 0.5633 0.2136 0.5000; neighbours 6 Co at 2.21–2.37 Å, 2 Lu at 2.77 Å
P ×3 at 0.5906 0.8048 0.0000; neighbours 7 Co at 2.19–2.41 Å, 2 Lu at 2.78 Å
P ×3 at 0.0767 0.5294 0.5000; neighbours 7 Co at 2.23–2.29 Å, 2 Lu at 2.80 Å
P ×3 at 0.7036 0.0978 0.0000; neighbours 7 Co at 2.23–2.29 Å, 2 Lu at 2.78 Å
P ×3 at 0.9624 0.2345 0.5000; neighbours 7 Co at 2.23–2.29 Å, 2 Lu at 2.79 Å
P ×1 at 0.3333 0.6667 0.0000; neighbours 9 Co at 2.14–2.54 Å
Volume 653.6 Å³ per formula unit, formation energy -0.860 eV/atom

* * *

Numbers of Se neighbours of Rh, 44 sites with Se alone

| neighbours | share |
| --- | --- |
| 2 | 2% |
| 4 | 7% |
| 6 | 91% |

* * *

RhRSe in P2_13 (No. 198): R = P, As and Sb (±0.03 eV per atom)

| compound | a (Å) | volume per formula unit (Å³) | shortest distance from R (Å) | energy of formation (eV per formula unit) |
| --- | --- | --- | --- | --- |
| RhPSe | 5.773 | 48.1 | 2.30 | −2.22 |
| RhAsSe | 5.910 | 51.6 | 2.42 | −2.06 |
| RhSbSe | 6.155 | 58.3 | 2.58 | −2.02 |

* * *

Mixtures of solids and their lowest-energy products at 0 K

Rh2Se3 + 2 Tm -> 2 Rh + Tm2Se3   -785 ± 30 kJ/mol
AcI3 + Ag: no products of lower energy found
BeO + PtO2: no products of lower energy found
2 CuS + 4 Co2S3 -> CoS2 + Co2CuS4 + Co5CuS8   -73 ± 50 kJ/mol
SrCl2 + Cd: no products of lower energy found
Na2O + Fe: no products of lower energy found
2 Yb2S3 + Re -> ReS2 + 4 YbS   -45 ± 40 kJ/mol
3 OsCl4 + 4 Bi -> 3 Os + 4 BiCl3   -831 ± 40 kJ/mol

* * *

QRh2Si2 in I4/mmm (No. 139): Q = La, Ce, Pr, Nd, Sm, Eu, Gd, Tb, Dy, Ho, Er, Tm and Lu (±0.05 eV per atom)

compound,a (Å),c (Å),volume per formula unit (Å³),Q–Si distance (Å),formation energy (eV per formula unit)
LaRh2Si2,4.104,10.238,86.2,3.18,−5.38
CeRh2Si2,4.077,10.103,84.0,3.15,−5.60
PrRh2Si2,4.072,10.091,83.6,3.14,−5.59
NdRh2Si2,4.063,10.057,83.0,3.14,−5.60
SmRh2Si2,4.049,9.993,81.9,3.12,−5.62
EuRh2Si2,4.082,10.134,84.4,3.17,−4.79
GdRh2Si2,4.037,9.940,81.0,3.11,−5.63
TbRh2Si2,4.028,9.908,80.4,3.10,−5.67
DyRh2Si2,4.025,9.878,80.0,3.09,−5.67
HoRh2Si2,4.019,9.860,79.6,3.09,−5.65
ErRh2Si2,4.013,9.845,79.3,3.08,−5.64
TmRh2Si2,4.009,9.827,79.0,3.08,−5.58
LuRh2Si2,3.998,9.790,78.2,3.06,−5.51

* * *

XRhSi3 in I4mm (No. 107): X = La, Ce, Nd, Sm, Eu and Tb (±1.2 kcal/mol per atom)

compound,a (Å),c (Å),volume per formula unit (Å³),X–Si distance (Å),energy of formation (kcal/mol)
LaRhSi3,4.252,9.800,88.6,3.13,-96
CeRhSi3,4.220,9.745,86.8,3.10,-99
NdRhSi3,4.189,9.767,85.7,3.07,-96
SmRhSi3,4.165,9.758,84.6,3.06,-94
EuRhSi3,4.181,9.884,86.4,3.08,-77
TbRhSi3,4.137,9.734,83.3,3.03,-91